## Crystal structures (calculated, ±0.03 eV per atom)

Cu2Cr3TaS8
Space group P1 (No. 1), 28 atoms in the conventional cell
Cell: a = 6.128 Å, b = 6.959 Å, c = 12.038 Å, α = 95.22 °, β = 93.42 °, γ = 90.65 °
Ta ×1 at 0.2626 0.8277 0.2787; neighbours 6 S at 2.27–2.91 Å
Ta ×1 at 0.7223 0.0842 0.9954; neighbours 6 S at 2.28–2.76 Å
Cr ×1 at 0.8164 0.2129 0.6820; neighbours 4 S at 2.21–2.30 Å
Cr ×1 at 0.1831 0.8090 0.0098; neighbours 6 S at 2.35–2.58 Å
Cr ×1 at 0.7548 0.6023 0.2476; neighbours 6 S at 2.33–2.54 Å
Cr ×1 at 0.3387 0.4939 0.7160; neighbours 4 S at 2.21–2.27 Å
Cr ×1 at 0.7344 0.1075 0.2544; neighbours 6 S at 2.31–2.52 Å
Cr ×1 at 0.3717 0.9948 0.7060; neighbours 4 S at 2.24–2.38 Å
Cu ×1 at 0.8164 0.7757 0.7127; neighbours 4 S at 2.27–2.33 Å
Cu ×1 at 0.2326 0.3995 0.3407; neighbours 3 S at 2.18–2.27 Å
Cu ×1 at 0.6733 0.5072 0.9718; neighbours 4 S at 2.25–2.46 Å
Cu ×1 at 0.1531 0.3023 0.0054; neighbours 6 S at 2.33–2.91 Å
S ×1 at 0.8592 0.2795 0.8730; neighbours 2 Cu at 2.25–2.33 Å, 1 Ta at 2.28 Å, 1 Cr at 2.30 Å
S ×1 at 0.0704 0.5899 0.1369; neighbours 2 Cr at 2.38–2.41 Å, 1 Ta at 2.50 Å, 1 Cu at 2.51 Å
S ×1 at 0.8450 0.7807 0.9057; neighbours 2 Cu at 2.32–2.39 Å, 1 Cr at 2.35 Å, 1 Ta at 2.43 Å
S ×1 at 0.0449 0.0787 0.1286; neighbours 1 Cu at 2.36 Å, 2 Cr at 2.44–2.50 Å, 2 Ta at 2.47–2.91 Å
S ×1 at 0.8829 0.3730 0.3638; neighbours 1 Cu at 2.18 Å, 2 Cr at 2.31 Å
S ×1 at 0.1587 0.7336 0.6444; neighbours 2 Cr at 2.22–2.27 Å, 1 Cu at 2.31 Å
S ×1 at 0.9229 0.8750 0.3616; neighbours 1 Ta at 2.37 Å, 2 Cr at 2.42 Å
S ×1 at 0.1691 0.2271 0.6262; neighbours 3 Cr at 2.27–2.30 Å
S ×1 at 0.6445 0.9612 0.5901; neighbours 2 Cr at 2.21–2.24 Å, 1 Cu at 2.27 Å
S ×1 at 0.4184 0.1227 0.3586; neighbours 1 Cu at 2.27 Å, 1 Ta at 2.35 Å, 1 Cr at 2.37 Å
S ×1 at 0.6551 0.4844 0.6366; neighbours 2 Cr at 2.21–2.24 Å, 1 Cu at 2.33 Å
S ×1 at 0.4716 0.6368 0.3838; neighbours 1 Cu at 2.20 Å, 1 Ta at 2.27 Å, 1 Cr at 2.46 Å
S ×1 at 0.5440 0.8355 0.1327; neighbours 3 Cr at 2.52–2.58 Å, 2 Ta at 2.54–2.76 Å
S ×1 at 0.3589 0.0340 0.9037; neighbours 2 Cr at 2.38–2.39 Å, 1 Ta at 2.43 Å, 1 Cu at 2.53 Å
S ×1 at 0.5745 0.3312 0.1303; neighbours 2 Cr at 2.43–2.46 Å, 2 Cu at 2.46–2.91 Å, 1 Ta at 2.47 Å
S ×1 at 0.3205 0.5395 0.9036; neighbours 2 Cr at 2.26–2.36 Å, 2 Cu at 2.29–2.40 Å
Volume 255.1 Å³ per formula unit, formation energy -9.09 eV per formula unit

Cu2Cr3TaS8
Space group P2/m (No. 10), 14 atoms in the conventional cell
Cell: a = 5.847 Å, b = 6.915 Å, c = 5.887 Å, β = 93.53 °
Ta ×1 at 0.5000 0.5000 0.0000; neighbours 6 S at 2.44–2.46 Å
Cr ×2 at 0.5000 0.2471 0.5000; neighbours 6 S at 2.37–2.42 Å
Cr ×1 at 0.5000 0.0000 0.0000; neighbours 6 S at 2.38–2.43 Å
Cu ×1 at 0.0000 0.0000 0.0000; neighbours 6 S at 2.40–2.56 Å
Cu ×1 at 0.0000 0.5000 0.0000; neighbours 6 S at 2.39–2.59 Å
S ×2 at 0.7271 0.0000 0.6775; neighbours 3 Cr at 2.37–2.38 Å, 1 Cu at 2.40 Å
S ×2 at 0.7372 0.5000 0.6727; neighbours 1 Cu at 2.39 Å, 2 Cr at 2.42 Å, 1 Ta at 2.44 Å
S ×4 at 0.7424 0.2467 0.1829; neighbours 2 Cr at 2.41–2.43 Å, 1 Ta at 2.46 Å, 2 Cu at 2.56–2.59 Å
Volume 237.6 Å³ per formula unit, formation energy -11.33 eV per formula unit

Cu2Cr3TaS8
Space group P2_1 (No. 4), 28 atoms in the conventional cell
Cell: a = 3.461 Å, b = 11.250 Å, c = 12.101 Å, β = 92.31 °
Ta ×2 at 0.1297 0.7049 0.5678; neighbours 6 S at 2.33–2.57 Å
Cr ×2 at 0.7988 0.9129 0.8397; neighbours 6 S at 2.31–2.45 Å
Cr ×2 at 0.3000 0.0848 0.6537; neighbours 6 S at 2.35–2.47 Å
Cr ×2 at 0.6872 0.2916 0.9261; neighbours 6 S at 2.33–2.58 Å
Cu ×2 at 0.2951 0.5847 0.9175; neighbours 4 S at 2.34–2.40 Å
Cu ×2 at 0.6352 0.4094 0.6996; neighbours 4 S at 2.31–2.35 Å
S ×2 at 0.1582 0.4022 0.8275; neighbours 3 Cu at 2.31–2.36 Å, 2 Cr at 2.40–2.48 Å
S ×2 at 0.6823 0.6172 0.6816; neighbours 2 Ta at 2.33–2.51 Å, 1 Cu at 2.35 Å
S ×2 at 0.7999 0.1231 0.7859; neighbours 4 Cr at 2.35–2.58 Å
S ×2 at 0.2771 0.8752 0.7038; neighbours 3 Cr at 2.42–2.44 Å, 1 Ta at 2.56 Å
S ×2 at 0.8090 0.7265 0.9409; neighbours 2 Cu at 2.34–2.40 Å, 3 Cr at 2.43–2.51 Å
S ×2 at 0.3617 0.2805 0.5646; neighbours 1 Cu at 2.35 Å, 2 Ta at 2.44–2.57 Å, 1 Cr at 2.47 Å
S ×2 at 0.3217 0.9591 0.9608; neighbours 3 Cr at 2.31–2.34 Å, 1 Cu at 2.40 Å
S ×2 at 0.7898 0.0279 0.5314; neighbours 2 Cr at 2.35–2.38 Å, 1 Ta at 2.35 Å
Volume 235.4 Å³ per formula unit, formation energy -10.17 eV per formula unit

---

## Crystal structure (±0.03 eV/atom)

Cu2Cr3TaS8
Space group P2_1 (No. 4), 28 atoms in the conventional cell
Cell: a = 6.462 Å, b = 11.400 Å, c = 6.733 Å, β = 92.77 °
Ta ×2 at 0.6077 0.0381 0.1901
Cr ×2 at 0.7973 0.3685 0.5060
Cr ×2 at 0.7039 0.7300 0.6088
Cr ×2 at 0.8217 0.9868 0.6361
Cu ×2 at 0.9866 0.4139 0.9269
Cu ×2 at 0.6903 0.5243 0.1301
S ×2 at 0.9982 0.8163 0.7668
S ×2 at 0.3848 0.1793 0.0601
S ×2 at 0.3455 0.6549 0.5153
S ×2 at 0.1716 0.3613 0.6539
S ×2 at 0.6479 0.3842 0.8175
S ×2 at 0.8539 0.5667 0.4374
S ×2 at 0.8513 0.0806 0.9599
S ×2 at 0.5076 0.8950 0.6939
Volume 247.7 Å³ per formula unit, formation energy -0.686 eV/atom